# Crystal structures (calculated, ±0.03 eV per atom)

Sr4CaCo2Cu4YO14
Space group C2/m (No. 12), 52 atoms in the conventional cell
Cell: a = 7.629 Å, b = 7.592 Å, c = 12.023 Å, β = 108.39 °
Sr ×4 at 0.8604 0.0000 0.2002; neighbours 9 O at 2.40–2.89 Å
Sr ×4 at 0.6552 0.0000 0.7955; neighbours 9 O at 2.40–2.90 Å
Ca ×2 at 0.5000 0.0000 0.5000; neighbours 8 O at 2.42–2.47 Å
Y ×2 at 0.0000 0.0000 0.5000; neighbours 8 O at 2.37–2.41 Å
Co ×4 at 0.5000 0.1863 0.0000; neighbours 4 O at 1.80–1.94 Å
Cu ×8 at 0.6792 0.2494 0.3570; neighbours 5 O at 1.90–2.39 Å
O ×4 at 0.3108 0.0000 0.6332; neighbours 2 Cu at 1.90 Å, 1 Y at 2.41 Å, 1 Ca at 2.47 Å, 2 Sr at 2.71–2.73 Å
O ×8 at 0.5647 0.7456 0.6308; neighbours 2 Cu at 1.91 Å, 1 Y at 2.39 Å, 1 Ca at 2.44 Å, 2 Sr at 2.68 Å
O ×4 at 0.6729 0.0000 0.9982; neighbours 2 Co at 1.94 Å, 2 Sr at 2.40 Å
O ×8 at 0.5759 0.2666 0.1480; neighbours 1 Co at 1.80 Å, 1 Cu at 2.39 Å, 4 Sr at 2.62–2.90 Å
O ×4 at 0.1826 0.0000 0.3729; neighbours 2 Cu at 1.91 Å, 1 Y at 2.37 Å, 1 Ca at 2.42 Å, 2 Sr at 2.67 Å
Volume 330.4 Å³ per formula unit, formation energy −55.23 eV per formula unit

CaCoCu2V4O12
Space group P1 (No. 1), 20 atoms in the conventional cell
Cell: a = 6.290 Å, b = 6.298 Å, c = 6.308 Å, α = 109.70 °, β = 110.14 °, γ = 108.34 °
Ca ×1 at 0.9963 0.9983 0.9955; neighbours 12 O at 2.52–2.68 Å
V ×1 at 0.4949 0.9912 0.9980; neighbours 6 O at 1.83–1.99 Å
V ×1 at 0.4936 0.4948 0.5046; neighbours 6 O at 1.86–1.97 Å
V ×1 at 0.0043 0.0050 0.5025; neighbours 6 O at 1.87–1.98 Å
V ×1 at 0.0085 0.5029 0.9994; neighbours 6 O at 1.81–1.98 Å
Co ×1 at 0.5520 0.4980 0.0500; neighbours 6 O at 2.04–2.25 Å
Cu ×1 at 0.9948 0.5002 0.4954; neighbours 4 O at 1.94 Å
Cu ×1 at 0.5002 0.0007 0.5009; neighbours 4 O at 1.94–1.95 Å
O ×1 at 0.1214 0.8274 0.3061; neighbours 2 V at 1.88–1.97 Å, 1 Cu at 1.95 Å, 1 Ca at 2.55 Å
O ×1 at 0.8788 0.1763 0.6907; neighbours 2 V at 1.87–1.96 Å, 1 Cu at 1.95 Å, 1 Ca at 2.55 Å
O ×1 at 0.4789 0.1804 0.3044; neighbours 2 V at 1.91–1.96 Å, 1 Cu at 1.94 Å, 1 Ca at 2.56 Å
O ×1 at 0.5170 0.8180 0.6944; neighbours 2 V at 1.91–1.94 Å, 1 Cu at 1.94 Å, 1 Ca at 2.54 Å
O ×1 at 0.7106 0.5251 0.8192; neighbours 2 V at 1.88–1.90 Å, 1 Co at 2.05 Å, 1 Ca at 2.52 Å
O ×1 at 0.2860 0.4761 0.1764; neighbours 2 V at 1.81–1.97 Å, 1 Co at 2.07 Å, 1 Ca at 2.55 Å
O ×1 at 0.7017 0.8896 0.1759; neighbours 2 V at 1.83–1.95 Å, 1 Co at 2.07 Å, 1 Ca at 2.52 Å
O ×1 at 0.2951 0.1119 0.8215; neighbours 2 V at 1.90 Å, 1 Co at 2.04 Å, 1 Ca at 2.52 Å
O ×1 at 0.1782 0.6964 0.8737; neighbours 2 V at 1.91 Å, 1 Cu at 1.94 Å, 1 Ca at 2.55 Å
O ×1 at 0.8040 0.3131 0.1160; neighbours 1 Cu at 1.95 Å, 2 V at 1.98 Å, 1 Co at 2.25 Å, 1 Ca at 2.66 Å
O ×1 at 0.7967 0.6839 0.4858; neighbours 1 Cu at 1.95 Å, 2 V at 1.97 Å, 1 Co at 2.25 Å, 1 Ca at 2.68 Å
O ×1 at 0.1873 0.3106 0.4897; neighbours 2 V at 1.86–1.95 Å, 1 Cu at 1.95 Å, 1 Ca at 2.61 Å
Volume 192.9 Å³ per formula unit, formation energy −43.38 eV per formula unit

CaCo4DyO12
Space group Pm (No. 6), 18 atoms in the conventional cell
Cell: a = 5.008 Å, b = 7.213 Å, c = 5.209 Å, β = 90.21 °
Ca ×1 at 0.5189 0.5000 0.5726; neighbours 10 O at 2.25–3.06 Å
Dy ×1 at 0.0156 0.0000 0.9247; neighbours 10 O at 2.25–3.08 Å
Co ×2 at 0.0015 0.7492 0.4831; neighbours 6 O at 1.80–1.97 Å
Co ×2 at 0.5031 0.2557 0.0112; neighbours 6 O at 1.80–1.95 Å
O ×2 at 0.6990 0.7035 0.2961; neighbours 2 Co at 1.80–1.83 Å, 1 Ca at 2.25 Å
O ×2 at 0.2998 0.7979 0.7009; neighbours 2 Co at 1.91–1.95 Å, 1 Dy at 2.35 Å, 1 Ca at 2.50 Å
O ×2 at 0.1987 0.7971 0.2030; neighbours 2 Co at 1.80–1.86 Å, 1 Dy at 2.25 Å
O ×2 at 0.8110 0.7120 0.8085; neighbours 2 Co at 1.89–1.97 Å, 1 Dy at 2.39 Å, 1 Ca at 2.44 Å
O ×1 at 0.8946 0.0000 0.5033; neighbours 2 Co at 1.89 Å, 2 Dy at 2.28–3.08 Å
O ×1 at 0.0772 0.5000 0.4822; neighbours 2 Co at 1.84 Å, 2 Ca at 2.26–2.84 Å
O ×1 at 0.5767 0.0000 0.0152; neighbours 2 Co at 1.88 Å, 2 Dy at 2.25–2.85 Å
O ×1 at 0.3922 0.5000 0.9981; neighbours 2 Co at 1.85 Å, 2 Ca at 2.31–3.06 Å
Volume 188.1 Å³ per formula unit, formation energy −22.78 eV per formula unit